## Crystal structures (computed, ±0.07 eV per atom)

Li3Fe2VO6
Space group C2/m (No. 12), 24 atoms in the conventional cell
Cell: a = 12.814 Å, b = 2.919 Å, c = 5.870 Å, β = 103.55 °
Li ×2 at 0.0000 0.0000 0.5000; neighbours 6 O at 2.13 Å
Li ×4 at 0.1675 0.5000 0.8322; neighbours 6 O at 2.12–2.13 Å
V ×2 at 0.5000 0.5000 0.0000; neighbours 6 O at 2.01 Å
Fe ×4 at 0.1665 0.5000 0.3327; neighbours 6 O at 2.02–2.03 Å
O ×4 at 0.1612 0.0000 0.0920; neighbours 1 V at 2.01 Å, 2 Fe at 2.02 Å, 3 Li at 2.13 Å
O ×4 at 0.3294 0.5000 0.4278; neighbours 3 Fe at 2.02 Å, 3 Li at 2.12 Å
O ×4 at 0.4966 0.0000 0.7635; neighbours 2 V at 2.01 Å, 1 Fe at 2.03 Å, 3 Li at 2.13 Å
Volume 106.7 Å³ per formula unit, formation energy -25.78 eV per formula unit

Pr2InGe2
Space group P4/mbm (No. 127), 10 atoms in the conventional cell
Cell: a = 7.420 Å, c = 4.370 Å
Pr ×4 at 0.8215 0.3215 0.5000; neighbours 6 Ge at 3.04–3.14 Å, 4 In at 3.50 Å, 7 Pr at 3.75–4.37 Å
In ×2 at 0.5000 0.5000 0.0000; neighbours 4 Ge at 2.96 Å, 8 Pr at 3.50 Å
Ge ×4 at 0.8797 0.6203 0.0000; neighbours 1 Ge at 2.52 Å, 2 In at 2.96 Å, 6 Pr at 3.04–3.14 Å
Volume 120.3 Å³ per formula unit, formation energy -4.39 eV per formula unit
Same arrangement of atoms: Pr2ScSi2, MgCe2Si2, Yb2CdGe2, MgHo2Si2

Li2CuF5
Space group P2_1/c (No. 14), 32 atoms in the conventional cell
Cell: a = 7.320 Å, b = 4.915 Å, c = 9.676 Å, β = 111.23 °
Li ×4 at 0.9332 0.5020 0.6342; neighbours 5 F at 1.84–2.17 Å
Li ×4 at 0.6131 0.0047 0.8672; neighbours 6 F at 1.90–2.34 Å
Cu ×2 at 0.0000 0.5000 0.0000; neighbours 6 F at 1.86–1.89 Å
Cu ×2 at 0.5000 0.5000 0.0000; neighbours 6 F at 1.76–2.26 Å
F ×4 at 0.9665 0.6494 0.8160; neighbours 2 Li at 1.84–1.88 Å, 1 Cu at 1.86 Å
F ×4 at 0.8590 0.1850 0.9176; neighbours 1 Cu at 1.87 Å, 3 Li at 1.90–2.17 Å
F ×4 at 0.6084 0.3038 0.5873; neighbours 1 Cu at 1.76 Å, 2 Li at 2.08–2.34 Å
F ×4 at 0.7792 0.6985 0.0010; neighbours 2 Cu at 1.89–2.26 Å, 2 Li at 2.01–2.07 Å
F ×4 at 0.5355 0.8482 0.6733; neighbours 1 Cu at 1.77 Å, 2 Li at 1.91–1.97 Å
Volume 81.1 Å³ per formula unit, formation energy -18.63 eV per formula unit

ThU3Re8
Space group Cm (No. 8), 24 atoms in the conventional cell
Cell: a = 8.875 Å, b = 5.683 Å, c = 8.761 Å, β = 92.91 °
Th ×2 at 0.8371 0.5000 0.5649; neighbours 12 Re at 3.05–3.28 Å, 4 U at 3.22–3.41 Å
U ×2 at 0.1660 0.5000 0.4268; neighbours 12 Re at 2.97–3.31 Å, 1 U at 3.16 Å, 3 Th at 3.22–3.41 Å
U ×2 at 0.8410 0.5000 0.9389; neighbours 3 U at 2.97–3.48 Å, 12 Re at 3.04–3.29 Å, 1 Th at 3.28 Å
U ×2 at 0.1577 0.5000 0.0657; neighbours 4 U at 2.97–3.48 Å, 12 Re at 3.05–3.26 Å
Re ×2 at 0.4964 0.5000 0.4993; neighbours 6 Re at 2.71–2.76 Å, 3 U at 2.97–3.29 Å, 3 Th at 3.05–3.24 Å
Re ×2 at 0.4983 0.5000 0.0008; neighbours 6 Re at 2.59–2.73 Å, 6 U at 3.10–3.21 Å
Re ×2 at 0.3281 0.5000 0.7506; neighbours 6 Re at 2.55–2.72 Å, 4 U at 3.11–3.29 Å, 2 Th at 3.28 Å
Re ×2 at 0.6707 0.5000 0.2478; neighbours 6 Re at 2.57–2.76 Å, 1 Th at 3.08 Å, 5 U at 3.17–3.26 Å
Re ×4 at 0.0894 0.2508 0.7556; neighbours 6 Re at 2.55–2.85 Å, 4 U at 3.04–3.31 Å, 2 Th at 3.07–3.17 Å
Re ×4 at 0.9129 0.2517 0.2470; neighbours 6 Re at 2.57–2.86 Å, 5 U at 3.03–3.11 Å, 1 Th at 3.22 Å
Volume 220.7 Å³ per formula unit, formation energy -0.38 eV per formula unit

Sr3Pa
Space group Fm-3m (No. 225), 16 atoms in the conventional cell
Cell: a = 8.861 Å
Sr ×8 at 0.2500 0.2500 0.7500; neighbours 10 Sr at 3.84–4.43 Å, 4 Pa at 3.84 Å
Sr ×4 at 0.0000 0.0000 0.0000; neighbours 8 Sr at 3.84 Å, 6 Pa at 4.43 Å
Pa ×4 at 0.0000 0.5000 0.0000; neighbours 14 Sr at 3.84–4.43 Å
Volume 173.9 Å³ per formula unit, formation energy 2.66 eV per formula unit
Same arrangement of atoms: Tb3V, Mg3Ti, K3Os, NaMo3

ZrN4S4Cl6
Space group P-1 (No. 2), 60 atoms in the conventional cell
Cell: a = 6.782 Å, b = 11.204 Å, c = 17.987 Å, α = 103.19 °, β = 98.66 °, γ = 91.66 °
Zr ×2 at 0.5362 0.5679 0.4099; neighbours 6 Cl at 2.40–2.59 Å
Zr ×2 at 0.9682 0.9443 0.0948; neighbours 6 Cl at 2.39–2.60 Å
S ×2 at 0.8453 0.3352 0.0982; neighbours 2 N at 1.59 Å, 1 Cl at 2.13 Å
S ×2 at 0.0882 0.7884 0.6654; neighbours 2 N at 1.58–1.59 Å
S ×2 at 0.3739 0.0526 0.5960; neighbours 2 N at 1.59 Å, 1 Cl at 2.14 Å
S ×2 at 0.0067 0.0503 0.6635; neighbours 2 N at 1.54–1.57 Å
S ×2 at 0.4703 0.3853 0.1596; neighbours 2 N at 1.54–1.57 Å
S ×2 at 0.9897 0.4183 0.8148; neighbours 2 N at 1.53–1.57 Å
S ×2 at 0.5831 0.6514 0.1691; neighbours 2 N at 1.58–1.59 Å
S ×2 at 0.5235 0.8687 0.6801; neighbours 2 N at 1.53–1.58 Å
N ×2 at 0.9836 0.9131 0.6625; neighbours 2 S at 1.54–1.59 Å
N ×2 at 0.1974 0.1064 0.6405; neighbours 2 S at 1.57–1.60 Å
N ×2 at 0.4643 0.5234 0.1621; neighbours 2 S at 1.54–1.59 Å
N ×2 at 0.9962 0.5612 0.8484; neighbours 2 S at 1.57–1.59 Å
N ×2 at 0.3416 0.6857 0.8609; neighbours 2 S at 1.57–1.60 Å
N ×2 at 0.4724 0.0124 0.3531; neighbours 2 S at 1.58 Å
N ×2 at 0.8184 0.6507 0.1815; neighbours 2 S at 1.53–1.58 Å
N ×2 at 0.3236 0.7988 0.6767; neighbours 2 S at 1.53–1.58 Å
Cl ×2 at 0.8235 0.7484 0.0130; neighbours 1 Zr at 2.43 Å
Cl ×2 at 0.7027 0.4213 0.4896; neighbours 2 Zr at 2.59 Å
Cl ×2 at 0.7987 0.1515 0.8276; neighbours 1 Zr at 2.39 Å
Cl ×2 at 0.6478 0.2956 0.6559; neighbours 1 Zr at 2.41 Å
Cl ×2 at 0.7018 0.9603 0.1696; neighbours 1 Zr at 2.40 Å
Cl ×2 at 0.3109 0.3997 0.3302; neighbours 1 Zr at 2.43 Å
Cl ×2 at 0.7765 0.0998 0.4899; neighbours 1 S at 2.14 Å
Cl ×2 at 0.8845 0.8535 0.8347; neighbours 1 Zr at 2.43 Å
Cl ×2 at 0.2094 0.4778 0.6696; neighbours 1 Zr at 2.40 Å
Cl ×2 at 0.2700 0.2606 0.4986; neighbours 1 Zr at 2.43 Å
Cl ×2 at 0.2825 0.5745 0.9883; neighbours 1 S at 2.13 Å
Cl ×2 at 0.7694 0.0501 0.9962; neighbours 2 Zr at 2.59 Å
Volume 328.2 Å³ per formula unit, formation energy -5.79 eV per formula unit

Tl2Ba2Zn2Sn3O10
Space group P1 (No. 1), 19 atoms in the conventional cell
Cell: a = 3.973 Å, b = 4.005 Å, c = 19.226 Å, α = 84.18 °, β = 89.04 °, γ = 89.64 °
Ba ×1 at 0.1226 0.1764 0.6583; neighbours 6 O at 2.48–3.06 Å
Ba ×1 at 0.9689 0.8501 0.3079; neighbours 10 O at 2.52–3.52 Å
Tl ×1 at 0.8708 0.7401 0.5297; neighbours 3 O at 2.27–2.42 Å
Tl ×1 at 0.3359 0.2826 0.4445; neighbours 4 O at 2.38–3.05 Å
Zn ×1 at 0.1098 0.0112 0.0957; neighbours 4 O at 1.97–2.13 Å
Zn ×1 at 0.0948 0.0597 0.8944; neighbours 5 O at 2.05–2.23 Å
Sn ×1 at 0.4764 0.3980 0.1837; neighbours 6 O at 1.97–2.16 Å
Sn ×1 at 0.5940 0.5993 0.8137; neighbours 5 O at 1.92–2.11 Å
Sn ×1 at 0.6712 0.5189 0.9861; neighbours 3 O at 1.94–2.31 Å
O ×1 at 0.4508 0.8977 0.1680; neighbours 1 Zn at 1.97 Å, 2 Sn at 2.00–2.06 Å, 2 Ba at 3.27–3.40 Å
O ×1 at 0.4671 0.3555 0.2868; neighbours 1 Sn at 1.97 Å, 4 Ba at 2.83–2.88 Å, 1 Tl at 3.05 Å
O ×1 at 0.9688 0.3474 0.1680; neighbours 2 Sn at 1.99–2.06 Å, 1 Zn at 2.10 Å, 2 Ba at 3.18–3.52 Å
O ×1 at 0.6424 0.7922 0.4220; neighbours 3 Tl at 2.27–2.38 Å, 2 Ba at 2.52–3.48 Å
O ×1 at 0.4074 0.4491 0.0720; neighbours 2 Sn at 1.94–2.16 Å, 1 Zn at 2.13 Å
O ×1 at 0.0919 0.5820 0.8485; neighbours 2 Sn at 2.09 Å, 2 Zn at 2.19 Å
O ×1 at 0.6018 0.6486 0.7132; neighbours 1 Sn at 1.92 Å, 4 Ba at 2.96–3.06 Å
O ×1 at 0.5828 0.0824 0.8485; neighbours 2 Sn at 2.11 Å, 2 Zn at 2.12–2.23 Å
O ×1 at 0.5883 0.2213 0.5708; neighbours 3 Tl at 2.42–2.63 Å, 2 Ba at 2.48–2.72 Å
O ×1 at 0.9443 0.0055 0.9972; neighbours 2 Zn at 2.02–2.05 Å, 2 Sn at 2.27–2.31 Å
Volume 304.3 Å³ per formula unit, formation energy -31.77 eV per formula unit

BaCoYMnO5
Space group P4mm (No. 99), 9 atoms in the conventional cell
Cell: a = 3.876 Å, c = 7.548 Å
Ba ×1 at 0.5000 0.5000 0.9899; neighbours 12 O at 2.74–3.11 Å
Y ×1 at 0.5000 0.5000 0.5092; neighbours 8 O at 2.34–2.44 Å
Mn ×1 at 0.0000 0.0000 0.2657; neighbours 5 O at 1.97 Å
Co ×1 at 0.0000 0.0000 0.7388; neighbours 5 O at 1.98–2.00 Å
O ×1 at 0.0000 0.0000 0.0041; neighbours 1 Mn at 1.97 Å, 1 Co at 2.00 Å, 4 Ba at 2.74 Å
O ×2 at 0.5000 0.0000 0.6840; neighbours 2 Co at 1.98 Å, 2 Y at 2.34 Å, 2 Ba at 3.01 Å
O ×2 at 0.5000 0.0000 0.3121; neighbours 2 Mn at 1.97 Å, 2 Y at 2.44 Å, 2 Ba at 3.11 Å
Volume 113.4 Å³ per formula unit, formation energy -23.78 eV per formula unit
Same arrangement of atoms: BaCuYMnO5, BaCuSmFeO5